Crystal structures (computed, machine-learned potential, ±0.05 eV per atom)

TcNi
Space group P-6m2 (No. 187), 2 atoms in the conventional cell
Cell: a = 2.630 Å, c = 4.194 Å
Tc ×1 at 0.0000 0.0000 0.5000; neighbours 6 Ni at 2.59 Å, 6 Tc at 2.63 Å
Ni ×1 at 0.3333 0.6667 0.0000; neighbours 6 Tc at 2.59 Å, 6 Ni at 2.63 Å
Volume 25.1 Å³ per formula unit, formation energy 0.14 eV per formula unit

Tc3Ni
Space group P6_3/mmc (No. 194), 8 atoms in the conventional cell
Cell: a = 5.331 Å, c = 4.296 Å
Tc ×6 at 0.8337 0.6675 0.7500; neighbours 8 Tc at 2.64–2.67 Å, 4 Ni at 2.64–2.67 Å
Ni ×2 at 0.6667 0.3333 0.2500; neighbours 12 Tc at 2.64–2.67 Å
Volume 52.9 Å³ per formula unit, formation energy −0.45 eV per formula unit

Ti2TcNi
Space group Fm-3m (No. 225), 16 atoms in the conventional cell
Cell: a = 6.091 Å
Ti ×8 at 0.7500 0.2500 0.2500; neighbours 4 Ni at 2.64 Å, 4 Tc at 2.64 Å, 6 Ti at 3.05 Å
Tc ×4 at 0.0000 0.5000 0.0000; neighbours 8 Ti at 2.64 Å, 6 Ni at 3.05 Å
Ni ×4 at 0.0000 0.5000 0.5000; neighbours 8 Ti at 2.64 Å, 6 Tc at 3.05 Å
Volume 56.5 Å³ per formula unit, formation energy −1.84 eV per formula unit

WTcNi
Space group F-43m (No. 216), 12 atoms in the conventional cell
Cell: a = 5.799 Å
Tc ×4 at 0.0000 0.0000 0.0000; neighbours 4 W at 2.51 Å, 6 Ni at 2.90 Å
Ni ×4 at 0.0000 0.5000 0.0000; neighbours 4 W at 2.51 Å, 6 Tc at 2.90 Å
W ×4 at 0.7500 0.7500 0.2500; neighbours 4 Tc at 2.51 Å, 4 Ni at 2.51 Å
Volume 48.8 Å³ per formula unit, formation energy 2.36 eV per formula unit

Zr2TcNi
Space group Fm-3m (No. 225), 16 atoms in the conventional cell
Cell: a = 6.469 Å
Zr ×8 at 0.7500 0.7500 0.2500; neighbours 4 Tc at 2.80 Å, 4 Ni at 2.80 Å, 6 Zr at 3.23 Å
Tc ×4 at 0.0000 0.0000 0.0000; neighbours 8 Zr at 2.80 Å, 6 Ni at 3.23 Å
Ni ×4 at 0.5000 0.5000 0.5000; neighbours 8 Zr at 2.80 Å, 6 Tc at 3.23 Å
Volume 67.7 Å³ per formula unit, formation energy −1.66 eV per formula unit

NiTe
Space group R-3m (No. 166), 12 atoms in the conventional cell
Cell: a = 3.830 Å, c = 19.796 Å
Ni ×6 at 0.0000 0.0000 0.1315; neighbours 4 Te at 2.49–2.53 Å, 3 Ni at 2.61 Å
Te ×6 at 0.0000 0.0000 0.2595; neighbours 4 Ni at 2.49–2.53 Å
Volume 41.9 Å³ per formula unit, formation energy −0.48 eV per formula unit

NiTe
Space group P6_3/mmc (No. 194), 4 atoms in the conventional cell
Cell: a = 3.986 Å, c = 5.305 Å
Ni ×2 at 0.0000 0.0000 0.0000; neighbours 2 Ni at 2.65 Å, 6 Te at 2.66 Å
Te ×2 at 0.3333 0.6667 0.2500; neighbours 6 Ni at 2.66 Å
Volume 36.5 Å³ per formula unit, formation energy −0.57 eV per formula unit

Ni23Te42
Space group P-1 (No. 2), 65 atoms in the conventional cell
Cell: a = 8.497 Å, b = 8.498 Å, c = 19.808 Å, α = 93.61 °, β = 94.01 °, γ = 94.28 °
Ni ×2 at 0.5716 0.0026 0.7151; neighbours 6 Te at 2.57–2.60 Å
Ni ×2 at 0.2359 0.6669 0.7152; neighbours 6 Te at 2.57–2.60 Å
Ni ×1 at 0.0000 0.0000 0.0000; neighbours 6 Te at 2.57–2.59 Å
Ni ×2 at 0.9546 0.6667 0.8555; neighbours 6 Te at 2.57–2.61 Å
Ni ×2 at 0.7117 0.0021 0.1415; neighbours 6 Te at 2.58–2.64 Å, 1 Ni at 2.67 Å
Ni ×2 at 0.0957 0.1671 0.7853; neighbours 6 Te at 2.61 Å, 2 Ni at 2.67 Å
Ni ×2 at 0.9017 0.3359 0.7126; neighbours 6 Te at 2.58–2.63 Å, 1 Ni at 2.67 Å
Ni ×2 at 0.6677 0.6677 0.9988; neighbours 6 Te at 2.57–2.60 Å
Ni ×2 at 0.6183 0.3311 0.8558; neighbours 6 Te at 2.57–2.60 Å
Ni ×2 at 0.1419 0.9987 0.4294; neighbours 6 Te at 2.57–2.59 Å
Ni ×2 at 0.8107 0.6682 0.4295; neighbours 6 Te at 2.57–2.59 Å
Ni ×2 at 0.5241 0.6665 0.5716; neighbours 6 Te at 2.58 Å
Te ×2 at 0.5389 0.6955 0.7029; neighbours 3 Ni at 2.59 Å
Te ×2 at 0.2553 0.6926 0.8457; neighbours 3 Ni at 2.57 Å
Te ×2 at 0.9689 0.6948 0.9876; neighbours 3 Ni at 2.58–2.61 Å
Te ×2 at 0.2090 0.3636 0.7008; neighbours 4 Ni at 2.57–2.63 Å
Te ×2 at 0.5560 0.9728 0.5833; neighbours 3 Ni at 2.59 Å
Te ×2 at 0.9188 0.3634 0.8460; neighbours 4 Ni at 2.57–2.63 Å
Te ×2 at 0.6803 0.6910 0.1293; neighbours 4 Ni at 2.57–2.63 Å
Te ×2 at 0.2715 0.9704 0.7249; neighbours 4 Ni at 2.57–2.64 Å
Te ×2 at 0.8702 0.0252 0.7010; neighbours 4 Ni at 2.57–2.63 Å
Te ×2 at 0.6345 0.3608 0.9877; neighbours 3 Ni at 2.60 Å
Te ×2 at 0.3995 0.6932 0.2748; neighbours 3 Ni at 2.57 Å
Te ×2 at 0.2220 0.6384 0.5833; neighbours 3 Ni at 2.59 Å
Te ×2 at 0.9815 0.9700 0.8698; neighbours 4 Ni at 2.57–2.63 Å
Te ×2 at 0.5892 0.0269 0.8457; neighbours 3 Ni at 2.57 Å
Te ×2 at 0.3484 0.3620 0.1325; neighbours 3 Ni at 2.59 Å
Te ×2 at 0.9350 0.6410 0.7247; neighbours 3 Ni at 2.57 Å
Te ×2 at 0.1124 0.6936 0.4181; neighbours 3 Ni at 2.58 Å
Te ×2 at 0.6973 0.9732 0.0108; neighbours 3 Ni at 2.58 Å
Te ×2 at 0.8258 0.6951 0.5603; neighbours 3 Ni at 2.58 Å
Te ×2 at 0.4921 0.3607 0.5593; neighbours 3 Ni at 2.58 Å
Te ×2 at 0.8410 0.9725 0.4397; neighbours 3 Ni at 2.57 Å
Volume 1419.5 Å³ per formula unit, formation energy −19.09 eV per formula unit


Crystal structures (±0.7 kcal/mol per atom)

NiTe2
Space group P-3m1 (No. 164), 3 atoms in the conventional cell
Cell: a = 3.845 Å, c = 5.210 Å
Ni ×1 at 0.0000 0.0000 0.0000; neighbours 6 Te at 2.58 Å
Te ×2 at 0.3333 0.6667 0.2526; neighbours 3 Ni at 2.58 Å
Volume 66.7 Å³ per formula unit, formation energy -20 kcal/mol
Same arrangement of atoms: SnBr2, PtSe2, RhTe2

Ni3Te2
Space group P2_1/m (No. 11), 10 atoms in the conventional cell
Cell: a = 6.073 Å, b = 3.783 Å, c = 7.517 Å, β = 91.31 °
Ni ×2 at 0.2917 0.7500 0.6346; neighbours 5 Te at 2.57–2.68 Å, 4 Ni at 2.60–2.63 Å
Ni ×2 at 0.0082 0.7500 0.3704; neighbours 4 Te at 2.53–2.61 Å, 7 Ni at 2.60–2.72 Å
Ni ×2 at 0.9936 0.7500 0.8772; neighbours 4 Te at 2.50–2.58 Å, 5 Ni at 2.60–2.65 Å
Te ×2 at 0.7172 0.7500 0.1195; neighbours 6 Ni at 2.50–2.65 Å
Te ×2 at 0.7139 0.7500 0.6189; neighbours 7 Ni at 2.53–2.68 Å
Volume 86.3 Å³ per formula unit, formation energy -31 kcal/mol